## Relaxed crystal structures (computed, from a machine-learned potential, ±3 kJ/mol per atom)

### Mo2Te15Cl12O2
Space group P1 (No. 1), 31 atoms in the conventional cell
Cell: a = 7.850 Å, b = 8.027 Å, c = 14.476 Å, α = 98.04 °, β = 93.46 °, γ = 104.86 °
Te ×1; neighbours 2 Te at 2.69–2.81 Å
Te ×1; neighbours 2 Te at 2.69–2.80 Å
Te ×1; neighbours 3 Te at 2.79–2.94 Å
Te ×1; neighbours 3 Te at 2.79–2.92 Å
Te ×1; neighbours 3 Te at 2.81–2.84 Å
Te ×1; neighbours 3 Te at 2.80–2.84 Å
Te ×1; neighbours 3 Te at 2.78–2.94 Å
Te ×1; neighbours 3 Te at 2.77–2.94 Å
Te ×1; neighbours 2 Te at 2.81 Å
Te ×1; neighbours 2 Te at 2.84 Å
Te ×1; neighbours 2 Te at 2.77 Å
Te ×1; neighbours 2 Cl at 2.60 Å, 2 Te at 2.92 Å
Te ×1; neighbours 2 Te at 2.69 Å
Te ×1; neighbours 2 Te at 2.79 Å
Te ×1; neighbours 2 Te at 2.79 Å
Mo ×1; neighbours 2 O at 1.68–2.32 Å, 4 Cl at 2.33–2.39 Å
Mo ×1; neighbours 2 O at 1.68–2.35 Å, 4 Cl at 2.32–2.38 Å
Cl ×1; neighbours 1 Mo at 2.34 Å
Cl ×1; neighbours 1 Mo at 2.36 Å
Cl ×1; neighbours 1 Mo at 2.38 Å
Cl ×1; neighbours 1 Mo at 2.39 Å
Cl ×1
Cl ×1
Cl ×1; neighbours 1 Te at 2.61 Å
Cl ×1; neighbours 1 Te at 2.60 Å
Cl ×1; neighbours 1 Mo at 2.32 Å
Cl ×1; neighbours 1 Mo at 2.33 Å
Cl ×1; neighbours 1 Mo at 2.37 Å
Cl ×1; neighbours 1 Mo at 2.36 Å
O ×1; neighbours 2 Mo at 1.68–2.35 Å
O ×1; neighbours 2 Mo at 1.68–2.32 Å
Volume 868.5 Å³ per formula unit, formation energy -1723 kJ/mol

### TlMo2Cl7O2
Space group Pmmn (No. 59), 24 atoms in the conventional cell
Cell: a = 6.870 Å, b = 9.464 Å, c = 8.855 Å
Tl ×2; neighbours 6 Cl at 3.27–3.46 Å
Mo ×4; neighbours 1 O at 1.65 Å, 5 Cl at 2.31–2.66 Å
Cl ×4; neighbours 2 Mo at 2.48 Å
Cl ×2; neighbours 2 Mo at 2.66 Å, 2 Tl at 3.46 Å
Cl ×8; neighbours 1 Mo at 2.31 Å, 1 Tl at 3.27 Å
O ×4; neighbours 1 Mo at 1.65 Å
Volume 287.9 Å³ per formula unit, formation energy -1467 kJ/mol

### PbMo6Cl14
Space group Pn-3 (No. 201), 84 atoms in the conventional cell
Cell: a = 12.866 Å
Mo ×24; neighbours 5 Cl at 2.45–2.47 Å, 4 Mo at 2.59 Å
Pb ×4; neighbours 6 Cl at 2.87 Å
Cl ×24; neighbours 1 Mo at 2.45 Å, 1 Pb at 2.87 Å
Cl ×24; neighbours 3 Mo at 2.45–2.46 Å
Cl ×8; neighbours 3 Mo at 2.47 Å
Volume 532.5 Å³ per formula unit, formation energy -2245 kJ/mol

### Rb3Mo2Cl8
Space group Cc (No. 9), 52 atoms in the conventional cell
Cell: a = 7.133 Å, b = 12.784 Å, c = 16.051 Å, β = 90.49 °
Rb ×4; neighbours 10 Cl at 3.16–4.03 Å
Rb ×4; neighbours 11 Cl at 3.36–3.92 Å
Rb ×4; neighbours 11 Cl at 3.22–3.99 Å
Mo ×4; neighbours 1 Mo at 2.24 Å, 5 Cl at 2.40–2.51 Å
Mo ×4; neighbours 1 Mo at 2.24 Å, 5 Cl at 2.36–2.56 Å
Cl ×4; neighbours 1 Mo at 2.50 Å, 4 Rb at 3.22–3.69 Å
Cl ×4; neighbours 1 Mo at 2.40 Å, 4 Rb at 3.17–3.61 Å
Cl ×4; neighbours 1 Mo at 2.40 Å, 4 Rb at 3.16–3.92 Å
Cl ×4; neighbours 1 Mo at 2.41 Å, 4 Rb at 3.36–3.74 Å
Cl ×4; neighbours 1 Mo at 2.36 Å, 4 Rb at 3.18–3.66 Å
Cl ×4; neighbours 1 Mo at 2.36 Å, 4 Rb at 3.21–3.99 Å
Cl ×4; neighbours 2 Mo at 2.51–2.56 Å, 4 Rb at 3.38–3.78 Å
Cl ×4; neighbours 2 Mo at 2.50–2.56 Å, 4 Rb at 3.32–4.03 Å
Volume 365.9 Å³ per formula unit, formation energy -1954 kJ/mol